# Crystal structures (calculated, machine-learned potential, ±1.2 kcal/mol per atom)

### MnH4C4O6
Space group C2/c (No. 15), 180 atoms in the conventional cell
Cell: a = 11.616 Å, b = 11.784 Å, c = 16.531 Å, β = 90.10 °
Mn ×4 at 0.5000 0.4943 0.7500
Mn ×4 at 0.2500 0.7500 0.5000
Mn ×4 at 0.2500 0.7500 0.0000
H ×8 at 0.2109 0.9741 0.5334
H ×8 at 0.8730 0.0582 0.6181
H ×8 at 0.5875 0.3530 0.0942
H ×8 at 0.1372 0.9018 0.5951
H ×8 at 0.5219 0.2879 0.0245
H ×8 at 0.1169 0.9247 0.8829
C ×8 at 0.6833 0.2958 0.7272
C ×8 at 0.7225 0.2632 0.8081
C ×8 at 0.5361 0.0803 0.5007
C ×8 at 0.4187 0.9644 0.0039
C ×8 at 0.7646 0.2155 0.6913
C ×8 at 0.8057 0.1847 0.7722
O ×8 at 0.5932 0.3268 0.0385
O ×8 at 0.7898 0.1850 0.6210
O ×8 at 0.3817 0.6203 0.8003
O ×8 at 0.0781 0.9944 0.8668
O ×8 at 0.1703 0.9025 0.5410
O ×8 at 0.6950 0.2923 0.8782
O ×8 at 0.5783 0.1779 0.5017
O ×8 at 0.3199 0.9226 0.0090
O ×8 at 0.6115 0.3643 0.6990
Volume 188.6 Å³ per formula unit, formation energy -347 kcal/mol

### Ca2BiWO6
Space group R3 (No. 146), 30 atoms in the conventional cell
Cell: a = 5.757 Å, c = 15.481 Å
Ca ×3 at 0.3333 0.6667 0.3627
Ca ×3 at 0.6667 0.3333 0.5480
Bi ×3 at 0.0000 0.0000 0.4555
W ×3 at 0.6667 0.3333 0.3423
O ×9 at 0.0483 0.3850 0.6215
O ×9 at 0.9443 0.5842 0.4312
Volume 148.1 Å³ per formula unit, formation energy -559 kcal/mol

### Fe3H8P2O8
Space group P-1 (No. 2), 21 atoms in the conventional cell
Cell: a = 4.614 Å, b = 5.244 Å, c = 9.098 Å, α = 90.96 °, β = 101.69 °, γ = 104.95 °
Fe ×2 at 0.9380 0.2587 0.5740
Fe ×1 at 0.0000 0.0000 0.0000
P ×2 at 0.3552 0.3208 0.3116
H ×2 at 0.2245 0.7133 0.9558
H ×2 at 0.7961 0.3155 0.9650
H ×2 at 0.2253 0.2561 0.8577
H ×2 at 0.2875 0.1409 0.8413
O ×2 at 0.3046 0.5986 0.6091
O ×2 at 0.3252 0.1672 0.1607
O ×2 at 0.2357 0.5635 0.2812
O ×2 at 0.8279 0.8670 0.5891
Volume 207.7 Å³ per formula unit, formation energy -607 kcal/mol